Relaxed crystal structures (calculated, machine-learned potential, ±1.2 kcal/mol per atom)

Ba2AlV3O7
Space group P-1 (No. 2), 13 atoms in the conventional cell
Cell: a = 3.902 Å, b = 4.085 Å, c = 10.736 Å, α = 88.01 °, β = 81.18 °, γ = 87.07 °
Ba ×2 at 0.0764 0.5098 0.3175
Al ×1 at 0.0000 0.5000 0.0000
V ×2 at 0.6374 0.0258 0.1315
V ×1 at 0.5000 0.0000 0.5000
O ×1 at 0.5000 0.5000 0.5000
O ×2 at 0.1676 0.0948 0.0788
O ×2 at 0.6626 0.5304 0.1261
O ×2 at 0.5708 0.0137 0.3153
Volume 168.8 Å³ per formula unit, formation energy -766 kcal/mol

V2C
Space group Pbcn (No. 60), 12 atoms in the conventional cell
Cell: a = 4.537 Å, b = 5.743 Å, c = 5.016 Å
V ×8 at 0.2445 0.8824 0.5768
C ×4 at 0.5000 0.8734 0.2500
Volume 32.7 Å³ per formula unit, formation energy -34 kcal/mol

In2Te5
Space group C2/c (No. 15), 84 atoms in the conventional cell
Cell: a = 16.360 Å, b = 4.308 Å, c = 40.714 Å, β = 99.86 °
In ×8 at 0.9934 0.9537 0.5555
In ×8 at 0.1356 0.4530 0.6117
In ×8 at 0.2966 0.8926 0.7205
Te ×8 at 0.0363 0.9548 0.6266
Te ×8 at 0.0926 0.4556 0.5404
Te ×8 at 0.3031 0.4886 0.6331
Te ×8 at 0.8142 0.4271 0.5809
Te ×8 at 0.8285 0.9898 0.5294
Te ×8 at 0.1836 0.3961 0.7081
Te ×8 at 0.9428 0.4426 0.6974
Te ×4 at 0.0000 0.8634 0.7500
Volume 235.6 Å³ per formula unit, formation energy -46 kcal/mol

Na3Mg4Mo6O24
Space group P1 (No. 1), 37 atoms in the conventional cell
Cell: a = 6.976 Å, b = 8.565 Å, c = 10.250 Å, α = 109.64 °, β = 100.90 °, γ = 106.00 °
Na ×1 at 0.5052 0.4841 0.7907
Na ×1 at 0.4897 0.5116 0.1921
Na ×1 at 0.4976 0.9965 0.4919
Mg ×1 at 0.9836 0.8161 0.0088
Mg ×1 at 0.0117 0.1731 0.9918
Mg ×1 at 0.7704 0.3736 0.4087
Mg ×1 at 0.2266 0.6434 0.5998
Mo ×1 at 0.5488 0.8948 0.1001
Mo ×1 at 0.4581 0.1047 0.8839
Mo ×1 at 0.2087 0.2373 0.3408
Mo ×1 at 0.7878 0.7699 0.6625
Mo ×1 at 0.0547 0.5956 0.2571
Mo ×1 at 0.9408 0.3955 0.7419
O ×1 at 0.2392 0.1196 0.4437
O ×1 at 0.7648 0.9003 0.5705
O ×1 at 0.0350 0.7337 0.1681
O ×1 at 0.9733 0.2617 0.8337
O ×1 at 0.7011 0.1237 0.2560
O ×1 at 0.3040 0.8980 0.7408
O ×1 at 0.1871 0.4991 0.7274
O ×1 at 0.8028 0.4938 0.2655
O ×1 at 0.0649 0.0802 0.1545
O ×1 at 0.9254 0.9131 0.8515
O ×1 at 0.5293 0.6463 0.6457
O ×1 at 0.4646 0.3586 0.3512
O ×1 at 0.5135 0.8192 0.2363
O ×1 at 0.5625 0.2391 0.8014
O ×1 at 0.6601 0.7552 0.9994
O ×1 at 0.3201 0.2120 0.9869
O ×1 at 0.0872 0.3907 0.4210
O ×1 at 0.9104 0.6203 0.5769
O ×1 at 0.2404 0.7257 0.4323
O ×1 at 0.7569 0.2717 0.5634
O ×1 at 0.2952 0.8600 0.0038
O ×1 at 0.6763 0.0862 0.0038
O ×1 at 0.1339 0.4260 0.1525
O ×1 at 0.8681 0.5696 0.8437
Volume 526.9 Å³ per formula unit, formation energy -1938 kcal/mol

CaH4Cl2O2
Space group Pbcn (No. 60), 36 atoms in the conventional cell
Cell: a = 5.874 Å, b = 7.428 Å, c = 11.974 Å
Ca ×4 at 0.0000 0.7798 0.2500
H ×8 at 0.4167 0.7267 0.1139
H ×8 at 0.2671 0.8497 0.0390
Cl ×8 at 0.7213 0.5487 0.1357
O ×8 at 0.2698 0.7860 0.1096
Volume 130.6 Å³ per formula unit, formation energy -350 kcal/mol

ScP2NO8
Space group P2_1/c (No. 14), 48 atoms in the conventional cell
Cell: a = 5.364 Å, b = 8.094 Å, c = 16.738 Å, β = 90.25 °
Sc ×4 at 0.7505 0.4944 0.1387
P ×4 at 0.2446 0.6782 0.0507
P ×4 at 0.7325 0.7477 0.3066
N ×4 at 0.2610 0.9692 0.1116
O ×4 at 0.4446 0.6376 0.1092
O ×4 at 0.2957 0.6416 0.9655
O ×4 at 0.9826 0.6590 0.0781
O ×4 at 0.7285 0.3986 0.4559
O ×4 at 0.7893 0.6237 0.2444
O ×4 at 0.9393 0.8559 0.3330
O ×4 at 0.4782 0.8192 0.3067
O ×4 at 0.7150 0.6216 0.3973
Volume 181.7 Å³ per formula unit, formation energy -613 kcal/mol